Relaxed crystal structures (computed, ±0.7 kcal/mol per atom)

### CdTi2O6
Space group C2/m (No. 12), 18 atoms in the conventional cell
Cell: a = 5.392 Å, b = 9.194 Å, c = 4.099 Å, β = 93.48 °
Ti ×4 at 0.5000 0.1889 0.5000
Cd ×2 at 0.0000 0.0000 0.0000
O ×8 at 0.3261 0.6753 0.7204
O ×4 at 0.4331 0.0000 0.8333
Volume 101.4 Å³ per formula unit, formation energy -484 kcal/mol

---

### CdTiO3
Space group P-1 (No. 2), 10 atoms in the conventional cell
Cell: a = 5.282 Å, b = 5.426 Å, c = 6.043 Å, α = 86.77 °, β = 73.29 °, γ = 80.00 °
Ti ×2 at 0.0475 0.2574 0.8957
Cd ×2 at 0.5959 0.8674 0.7326
O ×2 at 0.2268 0.9323 0.0432
O ×2 at 0.2965 0.1957 0.6296
O ×2 at 0.1466 0.4217 0.1242
Volume 81.7 Å³ per formula unit, formation energy -278 kcal/mol

---

### CdTiO3
Space group Pm-3m (No. 221), 5 atoms in the conventional cell
Cell: a = 3.823 Å
Ti ×1 at 0.0000 0.0000 0.0000
Cd ×1 at 0.5000 0.5000 0.5000
O ×3 at 0.0000 0.0000 0.5000
Volume 55.9 Å³ per formula unit, formation energy -271 kcal/mol
Same arrangement of atoms: FeNbO3, LiRuO3, GeTeO3